## Relaxed crystal structures (calculated, machine-learned potential, ±0.03 eV per atom)

Pr2Ta3Se2O8
Space group Pnnm (No. 58), 60 atoms in the conventional cell
Cell: a = 9.868 Å, b = 11.756 Å, c = 7.597 Å
Pr ×4 at 0.7913 0.1564 0.0000; neighbours 7 O at 2.49–2.55 Å, 2 Se at 3.01–3.06 Å
Pr ×4 at 0.7276 0.6485 0.0000; neighbours 7 O at 2.45–2.59 Å, 2 Se at 2.92–3.01 Å
Ta ×8 at 0.1354 0.0841 0.2498; neighbours 6 O at 1.84–2.33 Å
Ta ×4 at 0.0000 0.5000 0.2853; neighbours 2 O at 1.98 Å, 4 Se at 2.54–2.73 Å
Se ×4 at 0.9814 0.3347 0.5000; neighbours 2 Ta at 2.54 Å, 2 Pr at 3.01–3.06 Å
Se ×4 at 0.4762 0.1399 0.5000; neighbours 2 Ta at 2.73 Å, 2 Pr at 2.92–3.01 Å
O ×4 at 0.3662 0.5513 0.5000; neighbours 2 Ta at 1.94 Å, 1 Pr at 2.55 Å
O ×4 at 0.1498 0.0498 0.5000; neighbours 2 Ta at 1.95 Å, 1 Pr at 2.45 Å
O ×8 at 0.7867 0.7741 0.7522; neighbours 1 Ta at 1.84 Å, 2 Pr at 2.46–2.49 Å
O ×8 at 0.1979 0.4756 0.2643; neighbours 2 Ta at 1.98–2.08 Å, 2 Pr at 2.54–2.59 Å
O ×8 at 0.5577 0.6033 0.7550; neighbours 2 Ta at 1.92–2.33 Å, 2 Pr at 2.52–2.56 Å
Volume 220.3 Å³ per formula unit, formation energy -45.34 eV per formula unit

---

Pr5Si3O13
Space group P6_3/m (No. 176), 42 atoms in the conventional cell
Cell: a = 9.581 Å, c = 7.092 Å
Pr ×4 at 0.6667 0.3333 0.0004; neighbours 9 O at 2.46–2.83 Å
Pr ×6 at 0.2322 0.9899 0.2500; neighbours 7 O at 2.27–2.66 Å
Si ×6 at 0.3987 0.3700 0.2500; neighbours 4 O at 1.62 Å
O ×6 at 0.5946 0.4742 0.2500; neighbours 1 Si at 1.63 Å, 3 Pr at 2.44–2.52 Å
O ×2 at 0.0000 0.0000 0.2500; neighbours 3 Pr at 2.27 Å
O ×6 at 0.1656 0.6847 0.2500; neighbours 1 Si at 1.62 Å, 3 Pr at 2.46–2.66 Å
O ×12 at 0.3433 0.2512 0.0669; neighbours 1 Si at 1.63 Å, 3 Pr at 2.42–2.83 Å
Volume 281.9 Å³ per formula unit, formation energy -75.03 eV per formula unit
Same arrangement of atoms: Tb5Si3O13, Sr5P3O13, Sr5As3O13, Ca5V3O13

---

Pr2Si2O7
Space group P2_1/c (No. 14), 44 atoms in the conventional cell
Cell: a = 5.382 Å, b = 8.625 Å, c = 14.012 Å, β = 112.50 °
Pr ×4 at 0.6509 0.6039 0.9100; neighbours 8 O at 2.26–2.62 Å
Pr ×4 at 0.9781 0.8057 0.7308; neighbours 8 O at 2.36–2.83 Å
Si ×4 at 0.5919 0.4983 0.3210; neighbours 4 O at 1.61–1.63 Å
Si ×4 at 0.7026 0.2482 0.4753; neighbours 4 O at 1.60–1.65 Å
O ×4 at 0.6822 0.6767 0.3268; neighbours 1 Si at 1.61 Å, 2 Pr at 2.26–2.45 Å
O ×4 at 0.2727 0.4756 0.2512; neighbours 1 Si at 1.63 Å, 3 Pr at 2.41–2.83 Å
O ×4 at 0.7553 0.4165 0.2586; neighbours 1 Si at 1.62 Å, 3 Pr at 2.36–2.77 Å
O ×4 at 0.7553 0.2406 0.5958; neighbours 1 Si at 1.60 Å, 2 Pr at 2.37–2.46 Å
O ×4 at 0.6660 0.0748 0.9349; neighbours 2 Si at 1.61 Å
O ×4 at 0.4255 0.3549 0.9211; neighbours 1 Si at 1.65 Å, 3 Pr at 2.43–2.58 Å
O ×4 at 0.9272 0.3449 0.9461; neighbours 1 Si at 1.63 Å, 3 Pr at 2.43–2.74 Å
Volume 150.2 Å³ per formula unit, formation energy -39.19 eV per formula unit

---

PrSiO4
Space group I4_1/amd (No. 141), 24 atoms in the conventional cell, origin choice 2
Cell: a = 6.906 Å, c = 6.170 Å
Pr ×4 at 0.0000 0.2500 0.3750; neighbours 8 O at 2.26–2.38 Å
Si ×4 at 0.5000 0.2500 0.6250; neighbours 4 O at 1.63 Å
O ×16 at 0.5000 0.0702 0.7956; neighbours 1 Si at 1.63 Å, 2 Pr at 2.26–2.38 Å
Volume 73.6 Å³ per formula unit, formation energy -19.21 eV per formula unit
Same arrangement of atoms: BiVO4, EuVO4, CePO4, SmPO4

---

Pr2SiTeO4
Space group P2_1/c (No. 14), 32 atoms in the conventional cell
Cell: a = 9.785 Å, b = 6.434 Å, c = 8.664 Å, β = 94.32 °
Pr ×4 at 0.8497 0.3039 0.8348; neighbours 4 O at 2.49–2.53 Å, 4 Te at 3.18–3.40 Å
Pr ×4 at 0.6062 0.8478 0.6923; neighbours 8 O at 2.36–2.98 Å, 2 Te at 3.28–4.15 Å
Si ×4 at 0.6261 0.3102 0.5570; neighbours 4 O at 1.61–1.64 Å
Te ×4 at 0.9032 0.7860 0.8900; neighbours 6 Pr at 3.18–4.15 Å
O ×4 at 0.5182 0.6921 0.9208; neighbours 1 Si at 1.63 Å, 3 Pr at 2.43–2.68 Å
O ×4 at 0.6265 0.1324 0.8755; neighbours 1 Si at 1.62 Å, 3 Pr at 2.42–2.69 Å
O ×4 at 0.6544 0.4893 0.6848; neighbours 1 Si at 1.61 Å, 3 Pr at 2.36–2.98 Å
O ×4 at 0.7508 0.1421 0.5900; neighbours 1 Si at 1.64 Å, 3 Pr at 2.49–2.56 Å
Volume 136.0 Å³ per formula unit, formation energy -25.98 eV per formula unit

---

Pr2SiTeO4
Space group Pbcm (No. 57), 32 atoms in the conventional cell
Cell: a = 6.299 Å, b = 7.190 Å, c = 11.151 Å
Pr ×4 at 0.3898 0.2500 0.0000; neighbours 6 O at 2.50–2.52 Å, 4 Te at 3.34–3.62 Å
Pr ×4 at 0.8867 0.0398 0.2500; neighbours 6 O at 2.46–2.59 Å, 3 Te at 3.17–3.33 Å
Si ×4 at 0.1122 0.7500 0.5000; neighbours 4 O at 1.63–1.64 Å
Te ×4 at 0.5996 0.4283 0.2500; neighbours 7 Pr at 3.17–3.62 Å
O ×8 at 0.2673 0.9222 0.5361; neighbours 1 Si at 1.63 Å, 3 Pr at 2.51–2.59 Å
O ×8 at 0.0492 0.2296 0.6150; neighbours 1 Si at 1.64 Å, 3 Pr at 2.46–2.50 Å
Volume 126.3 Å³ per formula unit, formation energy -26.12 eV per formula unit

---

Pr4V5Si4O22
Space group C2/m (No. 12), 70 atoms in the conventional cell
Cell: a = 13.350 Å, b = 5.575 Å, c = 10.986 Å, β = 100.58 °
Pr ×4 at 0.4283 0.5000 0.7498; neighbours 10 O at 2.39–2.97 Å
Pr ×4 at 0.1423 0.5000 0.7572; neighbours 11 O at 2.37–3.34 Å
V ×2 at 0.0000 0.5000 0.0000; neighbours 6 O at 1.95–2.06 Å
V ×4 at 0.2500 0.2500 0.5000; neighbours 6 O at 1.96–2.02 Å, 2 V at 2.79 Å
V ×2 at 0.0000 0.5000 0.5000; neighbours 6 O at 1.98–2.01 Å, 2 V at 2.79 Å
V ×2 at 0.5000 0.5000 0.5000; neighbours 6 O at 1.98 Å, 2 V at 2.79 Å
Si ×4 at 0.1390 0.0000 0.9589; neighbours 4 O at 1.59–1.63 Å
Si ×4 at 0.2968 0.0000 0.7701; neighbours 4 O at 1.59–1.62 Å
O ×4 at 0.2215 0.0000 0.8681; neighbours 2 Si at 1.60 Å, 2 Pr at 3.15 Å
O ×8 at 0.4297 0.7373 0.0861; neighbours 1 Si at 1.63 Å, 1 V at 2.06 Å, 2 Pr at 2.58–2.71 Å
O ×4 at 0.3126 0.5000 0.8981; neighbours 1 Si at 1.59 Å, 2 Pr at 2.44–2.50 Å
O ×4 at 0.4131 0.0000 0.8372; neighbours 1 Si at 1.59 Å, 1 V at 1.95 Å, 3 Pr at 2.97–3.34 Å
O ×8 at 0.2267 0.7395 0.3135; neighbours 1 Si at 1.62 Å, 1 V at 2.02 Å, 2 Pr at 2.50–2.52 Å
O ×4 at 0.3501 0.0000 0.4865; neighbours 3 V at 1.96–1.98 Å, 1 Pr at 2.70 Å
O ×4 at 0.1440 0.0000 0.4774; neighbours 3 V at 1.97 Å, 1 Pr at 2.51 Å
O ×8 at 0.0222 0.7517 0.6327; neighbours 2 V at 1.99 Å, 2 Pr at 2.37–2.39 Å
Volume 401.8 Å³ per formula unit, formation energy -112.13 eV per formula unit

---

PrYSi2O7
Space group P2_1/c (No. 14), 44 atoms in the conventional cell
Cell: a = 6.315 Å, b = 8.558 Å, c = 12.385 Å, β = 113.22 °
Pr ×4 at 0.5267 0.6105 0.2756; neighbours 7 O at 2.23–2.69 Å
Y ×4 at 0.8846 0.6044 0.6090; neighbours 8 O at 2.26–3.16 Å
Si ×4 at 0.9582 0.9077 0.4272; neighbours 3 O at 1.62–1.64 Å, 1 Si at 2.30 Å
Si ×4 at 0.3568 0.8062 0.0151; neighbours 4 O at 1.60–1.64 Å
O ×4 at 0.1919 0.2428 0.5601; neighbours 1 Si at 1.64 Å, 1 Y at 2.35 Å, 1 Pr at 2.45 Å
O ×4 at 0.4079 0.2446 0.8774; neighbours 1 Si at 1.62 Å, 1 Y at 2.26 Å, 1 Pr at 2.43 Å
O ×4 at 0.3796 0.9086 0.9119; neighbours 1 Si at 1.60 Å, 1 Pr at 2.23 Å, 2 Y at 2.31–3.16 Å
O ×4 at 0.8427 0.9796 0.2958; neighbours 1 Si at 1.62 Å, 1 Pr at 2.42 Å, 1 Y at 2.53 Å
O ×4 at 0.2213 0.6504 0.9547; neighbours 2 Si at 1.60–1.64 Å
O ×4 at 0.2048 0.9290 0.0576; neighbours 1 Si at 1.64 Å, 2 Y at 2.36–2.43 Å, 1 Pr at 2.61 Å
O ×4 at 0.7348 0.3680 0.2578; neighbours 1 Y at 2.33 Å, 2 Pr at 2.51–2.69 Å
Volume 153.8 Å³ per formula unit, formation energy -34.18 eV per formula unit